# Crystal structures (computed, ±0.7 kcal/mol per atom)

### Li2GeF6
Space group P4_2/mnm (No. 136), 18 atoms in the conventional cell
Cell: a = 4.530 Å, c = 8.704 Å
Li ×4; neighbours 6 F at 1.99–2.04 Å
Ge ×2; neighbours 6 F at 1.79 Å
F ×4; neighbours 1 Ge at 1.79 Å, 2 Li at 1.99 Å
F ×8; neighbours 1 Ge at 1.79 Å, 2 Li at 1.99–2.04 Å
Volume 89.3 Å³ per formula unit, formation energy -622 kcal/mol
Same arrangement of atoms: Li2PtF6, Li2MnF6, ZnSb2O6, Ba2CaI6

---

### GeN3F7
Space group P1 (No. 1), 22 atoms in the conventional cell
Cell: a = 4.357 Å, b = 8.873 Å, c = 9.950 Å, α = 96.90 °, β = 92.45 °, γ = 103.06 °
Ge ×1; neighbours 3 F at 1.75–1.97 Å
Ge ×1; neighbours 3 F at 1.75–1.97 Å
N ×1; neighbours 1 N at 1.10 Å
N ×1; neighbours 1 N at 1.10 Å
N ×1; neighbours 3 F at 1.37 Å
N ×1; neighbours 2 F at 1.35 Å
N ×1; neighbours 2 F at 1.34 Å
N ×1; neighbours 3 F at 1.37 Å
F ×1; neighbours 1 N at 1.37 Å
F ×1; neighbours 1 N at 1.37 Å
F ×1; neighbours 2 Ge at 1.95–1.97 Å
F ×1; neighbours 1 Ge at 1.75 Å
F ×1; neighbours 2 Ge at 1.96 Å
F ×1; neighbours 1 Ge at 1.75 Å
F ×1; neighbours 1 N at 1.37 Å
F ×1; neighbours 1 N at 1.35 Å
F ×1; neighbours 1 N at 1.35 Å
F ×1; neighbours 1 N at 1.37 Å
F ×1; neighbours 1 N at 1.35 Å
F ×1; neighbours 1 N at 1.37 Å
F ×1; neighbours 1 N at 1.38 Å
F ×1; neighbours 1 N at 1.34 Å
Volume 185.5 Å³ per formula unit, formation energy -178 kcal/mol

---

### GeN2F6
Space group P1 (No. 1), 9 atoms in the conventional cell
Cell: a = 4.625 Å, b = 5.907 Å, c = 6.646 Å, α = 115.27 °, β = 93.19 °, γ = 92.05 °
Ge ×1; neighbours 4 F at 1.67 Å
N ×1; neighbours 1 F at 1.31 Å
N ×1; neighbours 1 F at 1.32 Å
F ×1; neighbours 1 N at 1.32 Å
F ×1; neighbours 1 Ge at 1.68 Å
F ×1; neighbours 1 Ge at 1.69 Å
F ×1; neighbours 1 Ge at 1.68 Å
F ×1; neighbours 1 N at 1.31 Å
F ×1; neighbours 1 Ge at 1.67 Å
Volume 163.6 Å³ per formula unit, formation energy -184 kcal/mol

---

### GeN2F5
Space group P-1 (No. 2), 16 atoms in the conventional cell
Cell: a = 5.634 Å, b = 6.330 Å, c = 8.295 Å, α = 93.05 °, β = 94.73 °, γ = 93.08 °
Ge ×2; neighbours 4 F at 1.67 Å
N ×2; neighbours 1 F at 1.33 Å
N ×2
F ×2; neighbours 1 Ge at 1.68 Å
F ×2; neighbours 1 N at 1.33 Å
F ×2; neighbours 1 Ge at 1.68 Å
F ×2; neighbours 1 Ge at 1.68 Å
F ×2; neighbours 1 Ge at 1.67 Å
Volume 146.9 Å³ per formula unit, formation energy -124 kcal/mol


GeN3F7
Space group P1 (No. 1), 44 atoms in the conventional cell
Cell: a = 6.982 Å, b = 9.130 Å, c = 13.141 Å, α = 90.01 °, β = 90.01 °, γ = 97.04 °
Ge ×1 at 0.9793 0.5229 0.5069; neighbours 4 F at 1.68 Å
Ge ×1 at 0.0208 0.9767 0.0069; neighbours 4 F at 1.68 Å
Ge ×1 at 0.0077 0.4758 0.0008; neighbours 4 F at 1.67 Å
Ge ×1 at 0.9917 0.0237 0.5009; neighbours 4 F at 1.67 Å
N ×1 at 0.9997 0.8183 0.7896; neighbours 2 F at 1.34 Å
N ×1 at 0.0010 0.6811 0.2892; neighbours 2 F at 1.34 Å
N ×1 at 0.7999 0.2388 0.2437; neighbours 2 F at 1.34 Å
N ×1 at 0.1995 0.2607 0.7437; neighbours 2 F at 1.34 Å
N ×1 at 0.5730 0.5992 0.6012; neighbours 1 N at 1.10 Å
N ×1 at 0.4273 0.9014 0.1017; neighbours 1 N at 1.10 Å
N ×1 at 0.4512 0.4756 0.2623; neighbours 1 F at 1.32 Å
N ×1 at 0.5535 0.0277 0.7615; neighbours 1 F at 1.32 Å
N ×1 at 0.4253 0.6204 0.6189; neighbours 1 N at 1.10 Å
N ×1 at 0.5748 0.8798 0.1193; neighbours 1 N at 1.10 Å
N ×1 at 0.4480 0.2011 0.4975; neighbours 1 F at 1.32 Å
N ×1 at 0.5508 0.2986 0.9985; neighbours 1 F at 1.32 Å
F ×1 at 0.1234 0.7307 0.7523; neighbours 1 N at 1.34 Å
F ×1 at 0.8773 0.7688 0.2521; neighbours 1 N at 1.34 Å
F ×1 at 0.7548 0.1198 0.3045; neighbours 1 N at 1.35 Å
F ×1 at 0.2445 0.3797 0.8045; neighbours 1 N at 1.35 Å
F ×1 at 0.9666 0.4540 0.6253; neighbours 1 Ge at 1.68 Å
F ×1 at 0.0330 0.0458 0.1252; neighbours 1 Ge at 1.68 Å
F ×1 at 0.7879 0.4542 0.4374; neighbours 1 Ge at 1.68 Å
F ×1 at 0.2122 0.0460 0.9375; neighbours 1 Ge at 1.68 Å
F ×1 at 0.1593 0.7137 0.2313; neighbours 1 N at 1.34 Å
F ×1 at 0.8415 0.7860 0.7316; neighbours 1 N at 1.34 Å
F ×1 at 0.0164 0.2127 0.7700; neighbours 1 N at 1.34 Å
F ×1 at 0.9829 0.2868 0.2702; neighbours 1 N at 1.34 Å
F ×1 at 0.8956 0.5276 0.8966; neighbours 1 Ge at 1.67 Å
F ×1 at 0.1034 0.9723 0.3964; neighbours 1 Ge at 1.67 Å
F ×1 at 0.0115 0.2917 0.9969; neighbours 1 Ge at 1.68 Å
F ×1 at 0.9869 0.2077 0.4973; neighbours 1 Ge at 1.69 Å
F ×1 at 0.5616 0.2379 0.5756; neighbours 1 N at 1.32 Å
F ×1 at 0.4364 0.2631 0.0765; neighbours 1 N at 1.32 Å
F ×1 at 0.5095 0.5988 0.3114; neighbours 1 N at 1.32 Å
F ×1 at 0.4905 0.9041 0.8089; neighbours 1 N at 1.32 Å
F ×1 at 0.8870 0.5125 0.1062; neighbours 1 Ge at 1.68 Å
F ×1 at 0.1132 0.9871 0.6061; neighbours 1 Ge at 1.68 Å
F ×1 at 0.2377 0.5538 0.0058; neighbours 1 Ge at 1.68 Å
F ×1 at 0.7620 0.9450 0.5060; neighbours 1 Ge at 1.68 Å
F ×1 at 0.9850 0.7075 0.5162; neighbours 1 Ge at 1.69 Å
F ×1 at 0.0164 0.7922 0.0162; neighbours 1 Ge at 1.69 Å
F ×1 at 0.1842 0.4891 0.4498; neighbours 1 Ge at 1.68 Å
F ×1 at 0.8158 0.0098 0.9496; neighbours 1 Ge at 1.68 Å
Volume 207.8 Å³ per formula unit, formation energy −235 kcal/mol

GeN2F6
Space group P1 (No. 1), 18 atoms in the conventional cell
Cell: a = 4.637 Å, b = 5.895 Å, c = 12.877 Å, α = 93.57 °, β = 93.22 °, γ = 106.63 °
Ge ×1 at 0.4390 0.6270 0.2213; neighbours 4 F at 1.67 Å
Ge ×1 at 0.5085 0.2510 0.7303; neighbours 4 F at 1.68 Å
N ×1 at 0.3221 0.5800 0.5470; neighbours 1 N at 1.10 Å
N ×1 at 0.1273 0.7603 0.9333; neighbours 2 F at 1.35 Å
N ×1 at 0.9570 0.1484 0.0892; neighbours 1 F at 1.31 Å
N ×1 at 0.2863 0.6188 0.4658; neighbours 1 N at 1.10 Å
F ×1 at 0.5283 0.6196 0.0970; neighbours 1 Ge at 1.68 Å
F ×1 at 0.0763 0.6297 0.2200; neighbours 1 Ge at 1.69 Å
F ×1 at 0.6723 0.1425 0.0736; neighbours 1 N at 1.31 Å
F ×1 at 0.2303 0.0672 0.6497; neighbours 1 Ge at 1.68 Å
F ×1 at 0.7851 0.3983 0.6600; neighbours 1 Ge at 1.68 Å
F ×1 at 0.0331 0.7989 0.8366; neighbours 1 N at 1.35 Å
F ×1 at 0.9334 0.0260 0.4695
F ×1 at 0.4741 0.3859 0.2768; neighbours 1 Ge at 1.67 Å
F ×1 at 0.6535 0.8789 0.2868; neighbours 1 Ge at 1.68 Å
F ×1 at 0.9554 0.5378 0.9448; neighbours 1 N at 1.35 Å
F ×1 at 0.3679 0.4390 0.7997; neighbours 1 Ge at 1.68 Å
F ×1 at 0.6502 0.0906 0.8113; neighbours 1 Ge at 1.68 Å
Volume 167.8 Å³ per formula unit, formation energy −254 kcal/mol